## Crystal structure (computed, machine-learned potential, ±0.05 eV/atom)

### Ba3Al2Sn2
Space group Immm (No. 71), 14 atoms in the conventional cell
Cell: a = 4.582 Å, b = 5.195 Å, c = 20.460 Å
Ba ×2 at 0.5000 0.5000 0.0000; neighbours 8 Al at 3.69 Å, 4 Sn at 3.81 Å, 8 Ba at 4.38–5.20 Å
Ba ×4 at 0.5000 0.0000 0.3175; neighbours 2 Al at 3.58 Å, 5 Sn at 3.59–3.70 Å, 10 Ba at 4.38–5.20 Å
Al ×4 at 0.5000 0.5000 0.4381; neighbours 1 Al at 2.53 Å, 2 Sn at 2.75 Å, 6 Ba at 3.58–3.69 Å
Sn ×4 at 0.0000 0.5000 0.3636; neighbours 2 Al at 2.75 Å, 7 Ba at 3.59–3.81 Å
Volume 243.5 Å³ per formula unit, formation energy -0.634 eV/atom